Na2O with oxides of the lanthanides (calculated, ±1.5 kcal/mol)

element  reaction                 energy per formula unit of product (kcal/mol)  change in volume (%)
La       La2O3 + Na2O → 2 NaLaO2  -7                                             6.2
Ce       Ce2O3 + Na2O → 2 NaCeO2  -8                                             4.8
Pr       Pr2O3 + Na2O → 2 NaPrO2  -9                                             -3.4
Nd       Nd2O3 + Na2O → 2 NaNdO2  -9                                             -4.0
Sm       Sm2O3 + Na2O → 2 NaSmO2  -10                                            -5.0
Eu       Eu2O3 + Na2O → 2 NaEuO2  -9                                             -5.4
Gd       Gd2O3 + Na2O → 2 NaGdO2  -10                                            -5.9
Tb       Tb2O3 + Na2O → 2 NaTbO2  -11                                            -6.4
Dy       Dy2O3 + Na2O → 2 NaDyO2  -12                                            -6.4
Ho       Ho2O3 + Na2O → 2 NaHoO2  -13                                            -6.6
Er       Er2O3 + Na2O → 2 NaErO2  -13                                            -7.0
Tm       Tm2O3 + Na2O → 2 NaTmO2  -14                                            -7.3
Yb       Yb2O3 + Na2O → 2 NaYbO2  -13                                            -5.8
Lu       Lu2O3 + Na2O → 2 NaLuO2  -13                                            -7.8

---

Na2O with oxides of group 3 (±0.07 eV)

element,reaction,reaction energy per formula unit formed (eV)
Sc,Sc2O3 + Na2O = 2 NaScO2,-0.79
Y,Y2O3 + Na2O = 2 NaYO2,-0.52
La,La2O3 + Na2O = 2 NaLaO2,-0.30

---

Na2O with oxides of the 3d metals (±0.08 eV)

element  reaction              reaction energy per formula unit formed (eV)  change in volume (%)
Mn       MnO + Na2O ⟶ Na2MnO2  -0.19                                         5.5
Ni       NiO + Na2O ⟶ Na2NiO2  -0.54                                         -2.3
Cu       CuO + Na2O ⟶ Na2CuO2  -0.51                                         -3.3
Zn       ZnO + Na2O ⟶ Na2ZnO2  -0.29                                         -0.6

---

Na2O with oxides of group 12

- Zn: reaction ZnO + Na2O ⟶ Na2ZnO2, energy per formula unit of product -0.29 eV
- Cd: reaction CdO + Na2O ⟶ Na2CdO2, energy per formula unit of product -0.07 eV
- Hg: reaction HgO + Na2O ⟶ Na2HgO2, energy per formula unit of product -1.06 eV